## Relaxed crystal structures (computed, from a machine-learned potential, ±0.7 kcal/mol per atom)

Na5La3SnP6O24
Space group P1 (No. 1), 117 atoms in the conventional cell
Cell: a = 9.086 Å, b = 9.152 Å, c = 21.932 Å, α = 89.45 °, β = 89.60 °, γ = 60.46 °
Na: neighbours 6 to 9 O at 2.17–3.05 Å
La: neighbours 6 to 9 O at 2.30–3.18 Å
Sn: neighbours 6 O at 1.98–2.12 Å
P: neighbours 4 O at 1.51–1.61 Å
O: neighbours 1 P at 1.51–1.61 Å, 0 to 2 La at 2.30–3.18 Å, 0 to 3 Na at 2.17–3.05 Å, 0 to 1 Sn at 1.98–2.12 Å
Volume 528.9 Å³ per formula unit, formation energy -2559 kcal/mol

---

Na2LaSnP3O12
Space group Cc (No. 9), 76 atoms in the conventional cell
Cell: a = 14.167 Å, b = 9.126 Å, c = 8.942 Å, β = 119.27 °
Na ×4 at 0.4892 0.1349 0.7232
Na ×4 at 0.2065 0.1484 0.5033
La ×4 at 0.1470 0.2590 0.0448
Sn ×4 at 0.3989 0.2557 0.9616
P ×4 at 0.1450 0.3831 0.7083
P ×4 at 0.4898 0.4549 0.7409
P ×4 at 0.3715 0.9083 0.8076
O ×4 at 0.0872 0.4346 0.8018
O ×4 at 0.0674 0.0403 0.9001
O ×4 at 0.9765 0.3696 0.9620
O ×4 at 0.3588 0.1419 0.1305
O ×4 at 0.4188 0.4399 0.0927
O ×4 at 0.5614 0.2101 0.0499
O ×4 at 0.2765 0.1551 0.3191
O ×4 at 0.0566 0.1509 0.1999
O ×4 at 0.1975 0.5010 0.1569
O ×4 at 0.2326 0.2714 0.8344
O ×4 at 0.4084 0.3612 0.7702
O ×4 at 0.3607 0.0792 0.7927
Volume 252.1 Å³ per formula unit, formation energy -1165 kcal/mol

---

Na2La3Ta5P12O48
Space group P1 (No. 1), 210 atoms in the conventional cell
Cell: a = 8.676 Å, b = 14.813 Å, c = 23.544 Å, α = 89.17 °, β = 89.52 °, γ = 89.91 °
Na: neighbours 4 to 7 O at 2.17–3.03 Å
La: neighbours 6 to 8 O at 2.29–3.35 Å
Ta: neighbours 6 O at 1.90–2.10 Å
P: neighbours 4 O at 1.46–1.60 Å
O: neighbours 1 P at 1.46–1.60 Å, 0 to 2 La at 2.29–3.35 Å, 0 to 1 Na at 2.17–3.03 Å, 0 to 1 Ta at 1.90–2.10 Å
Volume 1008.4 Å³ per formula unit, formation energy -4615 kcal/mol